Solid-state reactions, energies at 0 K (computed, machine-learned potential)

3 MgS + 2 LuCl3 -> 3 MgCl2 + Lu2S3   −142 ± 30 kJ/mol
2 ScBr3 + Gd2S3 -> Sc2S3 + 2 GdBr3   −112 ± 30 kJ/mol
ZrF4 + HfSe2 -> ZrSe2 + HfF4   −18 ± 20 kJ/mol
Mg3N2 + Lu2S3 -> 3 MgS + 2 LuN   −218 ± 30 kJ/mol

* * *

3 MgS + 2 NdI3 → 3 MgI2 + Nd2S3   -0.75 ± 0.3 eV
3 BaO + La2Se3 → 3 BaSe + La2O3   -4.24 ± 0.3 eV
3 Ag2S + La2Te3 → 3 Ag2Te + La2S3   -3.41 ± 0.4 eV
2 LiF + Ag2O → Li2O + 2 AgF   2.75 ± 0.12 eV
6 CsI + Sc2Se3 → 3 Cs2Se + 2 ScI3   9.48 ± 0.5 eV
3 SrTe + 2 GdBr3 → 3 SrBr2 + Gd2Te3   -1.34 ± 0.4 eV
3 ZnO + La2Te3 → 3 ZnTe + La2O3   -2.12 ± 0.3 eV
3 LiI + Na3N → Li3N + 3 NaI   -3.11 ± 0.3 eV

* * *

Mg2A3XS8 (R-3m), distance from A to its nearest neighbours in Å

A \ X,Cr,Mo,W
La,2.80,2.80,2.80
Sm,2.71,2.72,2.71
Dy,2.67,2.68,2.67
Lu,2.63,2.63,2.63